AN2 in Cc (No. 9): A = Cr, Mo and W (calculated, from a machine-learned potential, ±0.05 eV per atom)

compound  a (Å)  b (Å)  c (Å)  β (°)  formation energy from the elements (eV per formula unit)
CrN2      5.396  5.399  5.148  120.9  0.96
MoN2      5.688  5.692  5.427  119.4  0.27
WN2       5.636  5.645  5.448  119.1  -0.11


Average Li voltages between lowest structures, 0 K (±0.13 V)

composition without Li: MnN, MnN, MnN2, NiN, RuN4
step: MnN to LiMnN, LiMnN to Li2MnN, Li2MnN2 to Li3MnN2, Li5Ni3N3 to Li2NiN, Li6RuN4 to Li7RuN4
Li per unit of it: 0 to 1, 1 to 2, 2 to 3, 1.67 to 2, 6 to 7
voltage against Li metal (V): 0.56, 0.33, 0.57, 0.24, 0.32


Reactions of Ge3N4 with nitrides of the alkaline earth metals (±3 kcal/mol)

element,reaction,reaction energy per formula unit formed (kcal/mol)
Be,Be3N2 + Ge3N4 ⟶ 3 BeGeN2,-16
Mg,Mg3N2 + Ge3N4 ⟶ 3 MgGeN2,-24
Ca,Ca3N2 + Ge3N4 ⟶ 3 CaGeN2,-29
Sr,Sr3N2 + Ge3N4 ⟶ 3 SrGeN2,-31